Relaxed crystal structures (calculated, ±1.2 kcal/mol per atom)

Mg5Hg
Space group R32 (No. 155), 18 atoms in the conventional cell
Cell: a = 5.383 Å, c = 15.363 Å
Mg ×9 at 0.3388 0.0000 0.0000; neighbours 10 Mg at 3.08–3.16 Å, 2 Hg at 3.12 Å
Mg ×6 at 0.0000 0.0000 0.8331; neighbours 3 Hg at 3.11 Å, 9 Mg at 3.11–3.15 Å
Hg ×3 at 0.6667 0.3333 0.8333; neighbours 12 Mg at 3.11 Å
Volume 128.6 Å³ per formula unit, formation energy -13 kcal/mol
Same arrangement of atoms: Mg5Y, Mg5Sn, Mg5Ti, Mg5Zn

Mg3Hg
Space group R32 (No. 155), 72 atoms in the conventional cell
Cell: a = 8.244 Å, c = 26.105 Å
Mg ×18 at 0.3607 0.9628 0.7228; neighbours 3 Hg at 2.78–3.10 Å, 8 Mg at 2.96–3.35 Å
Mg ×6 at 0.0000 0.0000 0.8633; neighbours 3 Hg at 2.90 Å, 9 Mg at 3.11–3.25 Å
Mg ×18 at 0.2573 0.2501 0.7753; neighbours 3 Hg at 2.85–3.03 Å, 8 Mg at 2.98–3.34 Å
Mg ×6 at 0.6667 0.3333 0.7776; neighbours 8 Mg at 2.91–3.19 Å, 3 Hg at 3.03 Å
Mg ×6 at 0.0000 0.0000 0.6778; neighbours 3 Hg at 2.78 Å, 10 Mg at 3.19–3.35 Å
Hg ×9 at 0.9886 0.3333 0.8333; neighbours 10 Mg at 2.85–3.03 Å
Hg ×9 at 0.6634 0.9967 0.6667; neighbours 8 Mg at 2.78–3.10 Å
Volume 85.4 Å³ per formula unit, formation energy -15 kcal/mol